Crystal structures (computed, ±0.03 eV per atom)

### S
Space group R-3 (No. 148), 18 atoms in the conventional cell
Cell: a = 10.704 Å, c = 4.144 Å
S ×18 at 0.6236 0.1418 0.2245; neighbours 2 S at 2.07 Å
Volume 22.8 Å³ per formula unit, formation energy 0.02 eV per formula unit
Same arrangement of atoms: Se

---

### S
Space group P-1 (No. 2), 4 atoms in the conventional cell
Cell: a = 3.937 Å, b = 4.038 Å, c = 5.945 Å, α = 77.47 °, β = 83.46 °, γ = 80.84 °
S ×2 at 0.2001 0.6852 0.1859; neighbours 1 S at 1.90 Å
S ×2 at 0.7816 0.9629 0.2569; neighbours 1 S at 1.90 Å
Volume 22.7 Å³ per formula unit, formation energy 0.26 eV per formula unit

---

### SbS2
Space group C2 (No. 5), 12 atoms in the conventional cell
Cell: a = 9.229 Å, b = 7.348 Å, c = 5.944 Å, β = 126.53 °
Sb ×2 at 0.5000 0.2321 0.5000; neighbours 4 S at 2.32–2.38 Å
Sb ×2 at 0.0000 0.1078 0.0000; neighbours 4 S at 2.48–2.70 Å
S ×4 at 0.3003 0.0597 0.5281; neighbours 2 Sb at 2.32–2.70 Å
S ×4 at 0.3214 0.3950 0.0712; neighbours 2 Sb at 2.38–2.48 Å
Volume 81.0 Å³ per formula unit, formation energy -0.24 eV per formula unit